Crystal structures (calculated, from a machine-learned potential, ±0.05 eV per atom)

C3H8N4O4
Space group P2_1/c (No. 14), 76 atoms in the conventional cell
Cell: a = 9.745 Å, b = 8.386 Å, c = 8.169 Å, β = 90.16 °
H ×4 at 0.5911 0.4733 0.1645; neighbours 1 C at 1.08 Å
H ×4 at 0.4330 0.4314 0.2685; neighbours 1 C at 1.09 Å
H ×4 at 0.4468 0.6005 0.1342; neighbours 1 C at 1.09 Å
H ×4 at 0.8925 0.6649 0.5064; neighbours 1 C at 1.08 Å
H ×4 at 0.8468 0.8297 0.6393; neighbours 1 C at 1.09 Å
H ×4 at 0.7545 0.3015 0.2104; neighbours 1 C at 1.09 Å
H ×4 at 0.7714 0.3020 0.4292; neighbours 1 C at 1.08 Å
H ×4 at 0.9142 0.3555 0.3015; neighbours 1 C at 1.09 Å
C ×4 at 0.8332 0.7735 0.5205; neighbours 2 H at 1.08 Å, 2 O at 1.41 Å
C ×4 at 0.5001 0.5234 0.2202; neighbours 3 H at 1.08 Å, 1 N at 1.47 Å
C ×4 at 0.8230 0.2820 0.3136; neighbours 3 H at 1.08 Å, 1 N at 1.47 Å
N ×4 at 0.5407 0.6234 0.3596; neighbours 1 O at 1.26 Å, 1 N at 1.27 Å, 1 C at 1.47 Å
N ×4 at 0.8664 0.1144 0.3033; neighbours 1 O at 1.25 Å, 1 N at 1.27 Å, 1 C at 1.47 Å
N ×4 at 0.6691 0.6432 0.3772; neighbours 1 N at 1.27 Å, 1 O at 1.38 Å
N ×4 at 0.8298 0.0267 0.4227; neighbours 1 N at 1.27 Å, 1 O at 1.38 Å
O ×4 at 0.8769 0.8741 0.3925; neighbours 1 N at 1.38 Å, 1 C at 1.41 Å
O ×4 at 0.6906 0.7417 0.5101; neighbours 1 N at 1.38 Å, 1 C at 1.42 Å
O ×4 at 0.4483 0.6818 0.4482; neighbours 1 N at 1.26 Å
O ×4 at 0.9330 0.0698 0.1804; neighbours 1 N at 1.25 Å
Volume 166.9 Å³ per formula unit, formation energy -1.39 eV per formula unit

---

FeSO10
Space group P1 (No. 1), 72 atoms in the conventional cell
Cell: a = 7.859 Å, b = 11.303 Å, c = 13.464 Å, α = 67.91 °, β = 84.48 °, γ = 75.12 °
Fe: neighbours 4 to 6 O at 1.62–2.54 Å
S: neighbours 4 O at 1.41–1.56 Å
O: neighbours 0 to 1 S at 1.41–1.56 Å, 0 to 2 Fe at 1.62–2.54 Å, 0 to 2 O at 1.20–1.43 Å
Volume 178.5 Å³ per formula unit, formation energy -8.50 eV per formula unit

---

Co21O40
Space group I-4 (No. 82), 122 atoms in the conventional cell
Cell: a = 12.474 Å, c = 7.891 Å
Co ×8 at 0.7995 0.8514 0.1249; neighbours 6 O at 1.86 Å
Co ×8 at 0.9491 0.9011 0.3753; neighbours 6 O at 1.86 Å
Co ×8 at 0.1518 0.2969 0.3748; neighbours 6 O at 1.84–1.93 Å
Co ×8 at 0.6002 0.9503 0.1277; neighbours 6 O at 1.85–1.92 Å
Co ×8 at 0.7534 0.0013 0.8745; neighbours 6 O at 1.84–1.93 Å
Co ×2 at 0.5000 0.0000 0.7500; neighbours 4 O at 1.85 Å
O ×8 at 0.9444 0.8904 0.1382; neighbours 3 Co at 1.84–1.88 Å
O ×8 at 0.8096 0.8455 0.3619; neighbours 3 Co at 1.84–1.88 Å
O ×8 at 0.9545 0.9115 0.6112; neighbours 3 Co at 1.86 Å
O ×8 at 0.7567 0.0123 0.6385; neighbours 3 Co at 1.87 Å
O ×8 at 0.7889 0.8564 0.8892; neighbours 3 Co at 1.87 Å
O ×8 at 0.1555 0.3120 0.6103; neighbours 3 Co at 1.86 Å
O ×8 at 0.9899 0.2561 0.8900; neighbours 3 Co at 1.86 Å
O ×8 at 0.5895 0.9556 0.3609; neighbours 3 Co at 1.85–1.87 Å
O ×8 at 0.1452 0.2874 0.1391; neighbours 3 Co at 1.87 Å
O ×8 at 0.6090 0.9457 0.8846; neighbours 4 Co at 1.85–1.93 Å
Volume 613.9 Å³ per formula unit, formation energy -56.75 eV per formula unit